# Crystal structures of ZrPtSi (calculated, from a machine-learned potential, ±7 meV/atom)

a) F-43m, 56.0 Å³ per formula unit, relative energy 187 meV/atom
   Zr: 4 Pt at 2.63 Å, 6 Si at 3.04 Å, 12 Zr at 4.29 Å
   Si: 4 Pt at 2.63 Å, 6 Zr at 3.04 Å
   Pt: 4 Si at 2.63 Å, 4 Zr at 2.63 Å
b) Pnma, 48.2 Å³ per formula unit, relative energy 0 meV/atom
   Zr: 5 Si at 2.75–2.83 Å, 6 Pt at 2.97–3.09 Å, 6 Zr at 3.32–3.89 Å
   Si: 4 Pt at 2.47–2.56 Å, 5 Zr at 2.75–2.83 Å
   Pt: 4 Si at 2.47–2.56 Å, 2 Pt at 2.90 Å, 6 Zr at 2.97–3.09 Å


# Relaxed crystal structures (±0.07 eV per atom)

### Pu2US5
Space group Pnma (No. 62), 32 atoms in the conventional cell
Cell: a = 11.665 Å, b = 8.019 Å, c = 7.370 Å
Pu ×8 at 0.1768 0.0008 0.0258; neighbours 8 S at 2.83–3.01 Å
U ×4 at 0.0085 0.2500 0.5734; neighbours 8 S at 2.65–3.63 Å
S ×8 at 0.9034 0.4573 0.3335; neighbours 2 U at 2.65–2.72 Å, 2 Pu at 2.83–2.86 Å
S ×4 at 0.1876 0.2500 0.3312; neighbours 1 U at 2.75 Å, 4 Pu at 2.93–3.01 Å
S ×4 at 0.0008 0.2500 0.9580; neighbours 1 U at 2.84 Å, 4 Pu at 2.89–2.91 Å
S ×4 at 0.7832 0.2500 0.6955; neighbours 2 U at 2.78–3.63 Å, 4 Pu at 2.86–2.91 Å
Volume 172.4 Å³ per formula unit, formation energy -16.64 eV per formula unit

---

### PuSb3
Space group I4/mmm (No. 139), 8 atoms in the conventional cell
Cell: a = 4.404 Å, c = 10.451 Å
Pu ×2 at 0.5000 0.5000 0.5000; neighbours 12 Sb at 3.11–3.42 Å, 4 Pu at 4.40 Å
Sb ×4 at 0.0000 0.5000 0.2500; neighbours 4 Sb at 3.11 Å, 4 Pu at 3.42 Å
Sb ×2 at 0.5000 0.5000 0.0000; neighbours 4 Pu at 3.11 Å
Volume 101.3 Å³ per formula unit, formation energy -2.07 eV per formula unit
Same arrangement of atoms: NpAs3


# PuX in Fm-3m (No. 225): X = O, S and Se (±0.04 eV per atom)

compound,a (Å),volume per formula unit (Å³),X–Pu distance (Å),formation energy from the elements (eV per formula unit)
PuO,4.927,29.9,2.46,-5.60
PuS,5.582,43.5,2.79,-4.29
PuSe,5.833,49.6,2.92,-3.83


# Crystal structures of Pu (±0.15 kcal/mol)

a) Fm-3m, 25.7 Å³ per formula unit, relative energy 0.0 kcal/mol; a = 4.685 Å
   Pu (0.000, 0.000, 0.000): 12 Pu at 3.31 Å

b) P6_3/mmc, 26.4 Å³ per formula unit, relative energy 0.7 kcal/mol; a = 3.347 Å, c = 5.436 Å
   Pu (0.667, 0.333, 0.750): 12 Pu at 3.33 Å

c) C2/m, 24.6 Å³ per formula unit, relative energy 1.1 kcal/mol; a = 12.368 Å, b = 10.633 Å, c = 8.013 Å, β = 127.4 °
   Pu (0.500, 0.500, 0.500): 12 Pu at 3.12–3.31 Å
   Pu (0.000, 0.717, 0.000): 15 Pu at 2.90–4.62 Å
   Pu (0.630, 0.500, 0.245): 15 Pu at 3.15–4.46 Å
   Pu (0.820, 0.500, 0.740): 15 Pu at 3.00–4.54 Å
   Pu (0.922, 0.500, 0.248): 15 Pu at 3.08–4.46 Å
   Pu (0.142, 0.271, 0.530): 14 Pu at 3.02–3.73 Å
   Pu (0.669, 0.655, 0.916): 14 Pu at 2.57–4.54 Å

d) Im-3m, 26.4 Å³ per formula unit, relative energy 1.2 kcal/mol; a = 3.754 Å
   Pu (0.000, 0.000, 0.000): 14 Pu at 3.25–3.75 Å